# Isostructural THoZn2, T = Pr, Nd, Sm, Er and Lu, Fm-3m (No. 225) (computed, from a machine-learned potential, ±0.05 eV/atom)

| compound | a (Å) | volume per formula unit (Å³) | energy of formation (eV/atom) |
| --- | --- | --- | --- |
| PrHoZn2 | 7.188 | 92.9 | -0.347 |
| NdHoZn2 | 7.167 | 92.1 | -0.353 |
| SmHoZn2 | 7.125 | 90.4 | -0.363 |
| ErHoZn2 | 7.025 | 86.7 | -0.378 |
| LuHoZn2 | 6.999 | 85.7 | -0.361 |


# Isostructural HoE2, E = Mn, Tc and Re, P6_3/mmc (No. 194) (±5 kJ/mol per atom)

compound,a (Å),c (Å),volume per formula unit (Å³),formation energy from the elements (kJ/mol)
HoMn2,5.393,8.563,53.9,−9
HoTc2,5.336,8.785,54.2,−62
HoRe2,5.374,8.754,54.7,−67


# Isostructural HoQ2, Q = Fe, Ru and Os, P6_3/mmc (No. 194) (±0.05 eV per atom)

| compound | a (Å) | c (Å) | volume per formula unit (Å³) | shortest distance from Q (Å) | formation energy from the elements (eV per formula unit) |
| --- | --- | --- | --- | --- | --- |
| HoFe2 | 5.151 | 8.393 | 48.2 | 2.55 | -0.20 |
| HoRu2 | 5.228 | 8.768 | 51.9 | 2.55 | -0.89 |
| HoOs2 | 5.277 | 8.742 | 52.7 | 2.56 | -0.94 |


# Isostructural XSO, X = La, Pr, Nd and Ho, Cmce (No. 64) (±3 kJ/mol per atom)

{"compound": "LaSO", "a (Å)": "13.146", "b (Å)": "5.921", "c (Å)": "5.916", "volume per formula unit (Å³)": "57.6", "X–O distance (Å)": "2.38", "energy of formation (kJ/mol)": "-848"}
{"compound": "PrSO", "a (Å)": "12.845", "b (Å)": "5.821", "c (Å)": "5.816", "volume per formula unit (Å³)": "54.4", "X–O distance (Å)": "2.33", "energy of formation (kJ/mol)": "-840"}
{"compound": "NdSO", "a (Å)": "12.763", "b (Å)": "5.788", "c (Å)": "5.782", "volume per formula unit (Å³)": "53.4", "X–O distance (Å)": "2.32", "energy of formation (kJ/mol)": "-841"}
{"compound": "HoSO", "a (Å)": "12.242", "b (Å)": "5.625", "c (Å)": "5.617", "volume per formula unit (Å³)": "48.4", "X–O distance (Å)": "2.23", "energy of formation (kJ/mol)": "-851"}


# Isostructural QTiTaO6, Q = Ho, Tm, Yb and Lu, P2_1/c (No. 14)

compound  a (Å)  b (Å)   c (Å)  β (°)  Q–O distance (Å)  formation energy from the elements (kJ/mol)
HoTiTaO6  5.169  14.564  5.528  90.3   2.27              -3027
TmTiTaO6  5.150  14.522  5.506  90.2   2.25              -3026
YbTiTaO6  5.140  14.510  5.498  90.2   2.24              -2961
LuTiTaO6  5.127  14.502  5.486  90.2   2.23              -3021


# Isostructural InQ2, Q = Cl, Br and I, Pnna (No. 52) (±0.03 eV per atom)

compound,a (Å),b (Å),c (Å),Q–In distance (Å),formation energy (eV per formula unit)
InCl2,7.653,9.741,9.748,2.36,-3.64
InBr2,7.886,10.167,10.293,2.50,-2.72
InI2,8.317,10.812,11.023,2.71,-1.77